## Crystal structures of Sr2PdAu (calculated, machine-learned potential, ±3 kJ/mol)

a) P4/mmm, 104.1 Å³ per formula unit, relative energy 0.2 kJ/mol; a = 5.263 Å, c = 3.758 Å
   Sr (0.500, 0.000, 0.500): 4 Pd at 3.23 Å, 4 Au at 3.23 Å, 6 Sr at 3.72–3.76 Å
   Pd (0.500, 0.500, 0.000): 8 Sr at 3.23 Å
   Au (0.000, 0.000, 0.000): 8 Sr at 3.23 Å

b) Fm-3m, 104.0 Å³ per formula unit, relative energy 0.0 kJ/mol; a = 7.466 Å
   Sr (0.750, 0.750, 0.250): 4 Pd at 3.23 Å, 4 Au at 3.23 Å, 6 Sr at 3.73 Å
   Pd (0.500, 0.000, 0.500): 8 Sr at 3.23 Å
   Au (0.500, 0.500, 0.500): 8 Sr at 3.23 Å


## Crystal structures of MgPd2Au

A) I4/mmm, 61.8 Å³ per formula unit, relative energy 0.0 kJ/mol; a = 4.083 Å, c = 7.409 Å
   Mg (0.500, 0.500, 0.500): 8 Pd at 2.76 Å, 4 Au at 2.89 Å
   Pd (0.500, 0.000, 0.750): 4 Mg at 2.76 Å, 4 Au at 2.76 Å, 4 Pd at 2.89 Å
   Au (0.500, 0.500, 0.000): 8 Pd at 2.76 Å, 4 Mg at 2.89 Å
B) Fm-3m, 62.0 Å³ per formula unit, relative energy 6.1 kJ/mol; a = 6.284 Å
   Mg (0.000, 0.000, 0.500): 8 Pd at 2.72 Å, 6 Au at 3.14 Å
   Pd (0.250, 0.750, 0.250): 4 Au at 2.72 Å, 4 Mg at 2.72 Å, 6 Pd at 3.14 Å
   Au (0.000, 0.000, 0.000): 8 Pd at 2.72 Å, 6 Mg at 3.14 Å


## Relaxed crystal structure (±5 kJ/mol per atom)

Fe2Pd3Au3
Space group Pmmm (No. 47), 8 atoms in the conventional cell
Cell: a = 3.935 Å, b = 3.969 Å, c = 7.674 Å
Fe ×2 at 0.5000 0.0000 0.7416; neighbours 6 Pd at 2.70–2.79 Å, 6 Au at 2.79 Å
Pd ×1 at 0.5000 0.5000 0.5000; neighbours 4 Fe at 2.72 Å, 4 Au at 2.73 Å, 4 Pd at 2.79 Å
Pd ×1 at 0.0000 0.0000 0.0000; neighbours 8 Au at 2.78–2.79 Å, 4 Fe at 2.79 Å
Pd ×1 at 0.0000 0.0000 0.5000; neighbours 4 Fe at 2.70 Å, 4 Au at 2.74 Å, 4 Pd at 2.79 Å
Au ×2 at 0.0000 0.5000 0.7467; neighbours 6 Pd at 2.73–2.78 Å, 2 Au at 2.77 Å, 4 Fe at 2.79 Å
Au ×1 at 0.5000 0.5000 0.0000; neighbours 4 Au at 2.77 Å, 4 Pd at 2.79 Å, 4 Fe at 2.81 Å
Volume 119.9 Å³ per formula unit, formation energy −75 kJ/mol


## Crystal structures of Pd2AuCd (±7 meV/atom)

1) Cm, 63.9 Å³ per formula unit, relative energy 53 meV/atom
   Cd: 7 Pd at 2.77–2.81 Å, 3 Au at 2.86–2.89 Å, 2 Cd at 2.94 Å
   Pd: 4 Au at 2.77–2.81 Å, 3 Cd at 2.78–2.81 Å, 5 Pd at 2.81–2.94 Å
   Pd: 4 Cd at 2.77–2.80 Å, 3 Au at 2.78–2.80 Å, 5 Pd at 2.81–2.94 Å
   Au: 7 Pd at 2.77–2.81 Å, 3 Cd at 2.86–2.89 Å, 2 Au at 2.94 Å
2) Fm-3m, 64.0 Å³ per formula unit, relative energy 0 meV/atom
   Cd: 8 Pd at 2.75 Å, 6 Au at 3.17 Å
   Pd: 4 Cd at 2.75 Å, 4 Au at 2.75 Å, 6 Pd at 3.17 Å
   Au: 8 Pd at 2.75 Å, 6 Cd at 3.17 Å